Relaxed crystal structures (calculated, from a machine-learned potential, ±0.03 eV/atom)

### WPO4
Space group Pnma (No. 62), 24 atoms in the conventional cell
Cell: a = 9.721 Å, b = 5.732 Å, c = 4.990 Å
P ×4 at 0.9228 0.7500 0.1554; neighbours 4 O at 1.50–1.58 Å
W ×4 at 0.7332 0.7500 0.5842; neighbours 6 O at 2.06–2.16 Å
O ×4 at 0.1088 0.2500 0.1394; neighbours 1 P at 1.50 Å, 1 W at 2.06 Å
O ×8 at 0.6506 0.4592 0.8041; neighbours 1 P at 1.58 Å, 2 W at 2.15 Å
O ×4 at 0.5756 0.7500 0.2986; neighbours 1 P at 1.50 Å, 1 W at 2.09 Å
Volume 69.5 Å³ per formula unit, formation energy -1.899 eV/atom

### WPO5
Space group Pnma (No. 62), 56 atoms in the conventional cell
Cell: a = 5.273 Å, b = 12.317 Å, c = 12.978 Å
P ×8 at 0.7352 0.3690 0.0219; neighbours 4 O at 1.50–1.59 Å
W ×8 at 0.2549 0.6003 0.3480; neighbours 6 O at 1.84–2.03 Å
O ×8 at 0.7405 0.5596 0.6160; neighbours 1 P at 1.51 Å, 1 W at 2.02 Å
O ×8 at 0.9877 0.9166 0.2580; neighbours 2 W at 1.84 Å
O ×4 at 0.7528 0.7500 0.1673; neighbours 2 W at 1.85 Å
O ×8 at 0.0202 0.8814 0.4707; neighbours 1 P at 1.51 Å, 1 W at 2.03 Å
O ×4 at 0.2504 0.2500 0.4315; neighbours 2 P at 1.59 Å
O ×8 at 0.4519 0.3834 0.5520; neighbours 1 P at 1.50 Å, 1 W at 2.03 Å
Volume 105.4 Å³ per formula unit, formation energy -2.298 eV/atom

### WPO5
Space group C2/c (No. 15), 56 atoms in the conventional cell
Cell: a = 7.090 Å, b = 11.948 Å, c = 8.867 Å, β = 113.44 °
P ×8 at 0.2868 0.6254 0.3242; neighbours 4 O at 1.52–1.55 Å
W ×4 at 0.2500 0.7500 0.0000; neighbours 6 O at 1.87–2.03 Å
W ×4 at 0.0000 0.5000 0.5000; neighbours 6 O at 1.87–2.01 Å
O ×8 at 0.4855 0.6391 0.0691; neighbours 1 P at 1.52 Å, 1 W at 2.03 Å
O ×8 at 0.9174 0.6255 0.5852; neighbours 2 W at 1.87 Å
O ×8 at 0.2408 0.4782 0.7102; neighbours 1 P at 1.55 Å, 1 W at 1.98 Å
O ×8 at 0.8331 0.6094 0.0674; neighbours 1 P at 1.53 Å, 1 W at 2.01 Å
O ×8 at 0.7159 0.7712 0.7118; neighbours 1 P at 1.54 Å, 1 W at 2.00 Å
Volume 86.1 Å³ per formula unit, formation energy -2.197 eV/atom

### W2P3O13
Space group P2_1/c (No. 14), 72 atoms in the conventional cell
Cell: a = 6.336 Å, b = 22.186 Å, c = 8.523 Å, β = 126.46 °
P ×4 at 0.4677 0.4163 0.8554; neighbours 4 O at 1.50–1.61 Å
P ×4 at 0.3551 0.7022 0.5795; neighbours 4 O at 1.50–1.55 Å
P ×4 at 0.0187 0.9018 0.2907; neighbours 4 O at 1.49–1.57 Å
W ×4 at 0.2587 0.2921 0.5494; neighbours 6 O at 1.69–2.05 Å
W ×4 at 0.4476 0.5601 0.7156; neighbours 6 O at 1.69–2.16 Å
O ×4 at 0.5746 0.1907 0.0619; neighbours 1 P at 1.53 Å, 1 W at 1.98 Å
O ×4 at 0.8115 0.9332 0.2920; neighbours 1 P at 1.49 Å, 1 W at 1.99 Å
O ×4 at 0.3110 0.3719 0.6906; neighbours 1 P at 1.51 Å, 1 W at 2.05 Å
O ×4 at 0.6271 0.5735 0.0224; neighbours 1 P at 1.50 Å, 1 W at 2.16 Å
O ×4 at 0.2480 0.8846 0.5065; neighbours 2 P at 1.57–1.61 Å
O ×4 at 0.8795 0.4417 0.2934; neighbours 1 P at 1.50 Å, 1 W at 2.03 Å
O ×4 at 0.5009 0.2610 0.8105; neighbours 1 P at 1.55 Å, 1 W at 1.93 Å
O ×4 at 0.5131 0.4732 0.7819; neighbours 1 P at 1.51 Å, 1 W at 1.98 Å
O ×4 at 0.4419 0.6521 0.7245; neighbours 1 P at 1.50 Å, 1 W at 2.04 Å
O ×4 at 0.0593 0.7122 0.4613; neighbours 1 P at 1.53 Å, 1 W at 1.97 Å
O ×4 at 0.7203 0.0559 0.0287; neighbours 1 W at 1.69 Å
O ×4 at 0.9283 0.8396 0.1891; neighbours 1 P at 1.55 Å, 1 W at 1.95 Å
O ×4 at 0.8041 0.7242 0.0595; neighbours 1 W at 1.69 Å
Volume 240.9 Å³ per formula unit, formation energy -2.296 eV/atom

---

Average Li voltages between lowest structures, 0 K (±0.17 V)

| composition without Li | step | Li per unit of it | voltage against Li metal (V) |
| --- | --- | --- | --- |
| WP2O8 | WP2O8 to LiWP2O8 | 0 to 1 | 3.25 |
| WP4O12 | WP4O12 to LiWP4O12 | 0 to 1 | 3.31 |
| WP4O13 | LiWP4O13 to Li2WP4O13 | 1 to 2 | 3.21 |

---

LiWP2O8 polymorphs (±7 meV/atom)

1) P2_12_12_1, 149.2 Å³ per formula unit, energy above the lowest 0 meV/atom; a = 5.114 Å, b = 10.428 Å, c = 11.190 Å
   Li: 3 O at 1.85–2.03 Å
   P: 4 O at 1.49–1.60 Å
   W: 6 O at 1.69–2.11 Å
   O: 0 to 2 P at 1.49–1.60 Å, 0 to 1 W at 1.69–2.11 Å, 0 to 2 Li at 1.85–2.03 Å
2) P2_1/c, 165.8 Å³ per formula unit, energy above the lowest 16 meV/atom; a = 4.977 Å, b = 12.728 Å, c = 11.300 Å, β = 112.1 °
   Li: 3 O at 1.77–1.99 Å
   P: 4 O at 1.47–1.61 Å
   W: 6 O at 1.74–2.06 Å
   O: 0 to 2 P at 1.47–1.61 Å, 0 to 1 W at 1.74–2.06 Å, 0 to 2 Li at 1.77–1.99 Å
3) P2_1/c, 151.5 Å³ per formula unit, energy above the lowest 5 meV/atom; a = 4.828 Å, b = 8.470 Å, c = 15.297 Å, β = 104.4 °
   Li: 4 O at 1.82–2.08 Å
   P: 4 O at 1.46–1.62 Å
   W: 6 O at 1.70–2.17 Å
   O: 0 to 2 P at 1.46–1.62 Å, 0 to 1 W at 1.70–2.17 Å, 0 to 1 Li at 1.82–2.08 Å
4) C2/m, 148.1 Å³ per formula unit, energy above the lowest 46 meV/atom; a = 8.106 Å, b = 5.261 Å, c = 7.002 Å, β = 97.3 °
   Li: 2 O at 1.83 Å
   P: 4 O at 1.46–1.56 Å
   W: 6 O at 1.93–1.97 Å
   O: 1 P at 1.46–1.56 Å, 0 to 1 W at 1.93–1.97 Å, 0 to 1 Li at 1.83 Å

---

Relaxed crystal structures (±0.03 eV/atom)

LiW2P3O13
Space group P2_1/c (No. 14), 76 atoms in the conventional cell
Cell: a = 6.374 Å, b = 22.186 Å, c = 8.602 Å, β = 127.42 °
Li ×4 at 0.0475 0.1461 0.7883; neighbours 3 O at 1.97–2.16 Å
P ×4 at 0.4711 0.4171 0.3430; neighbours 4 O at 1.50–1.60 Å
P ×4 at 0.3417 0.7051 0.0782; neighbours 4 O at 1.52–1.54 Å
P ×4 at 0.0099 0.8997 0.8022; neighbours 4 O at 1.50–1.59 Å
W ×4 at 0.2678 0.2915 0.0416; neighbours 6 O at 1.70–2.11 Å
W ×4 at 0.4289 0.5665 0.2176; neighbours 6 O at 1.69–2.27 Å
O ×4 at 0.5922 0.1900 0.5627; neighbours 1 P at 1.54 Å, 1 W at 2.00 Å
O ×4 at 0.3143 0.3772 0.1655; neighbours 1 P at 1.50 Å, 1 W at 2.11 Å
O ×4 at 0.7925 0.9316 0.7906; neighbours 1 P at 1.50 Å, 1 W at 2.00 Å
O ×4 at 0.6348 0.5855 0.5398; neighbours 1 P at 1.52 Å, 1 Li at 2.11 Å, 1 W at 2.27 Å
O ×4 at 0.2372 0.8890 0.0286; neighbours 2 P at 1.59–1.60 Å
O ×4 at 0.8780 0.4407 0.7718; neighbours 1 P at 1.51 Å, 1 W at 2.02 Å
O ×4 at 0.5318 0.2650 0.3222; neighbours 1 P at 1.52 Å, 1 W at 2.02 Å
O ×4 at 0.4412 0.6567 0.2343; neighbours 1 P at 1.52 Å, 1 W at 2.00 Å
O ×4 at 0.5015 0.4799 0.2927; neighbours 1 P at 1.51 Å, 1 W at 1.99 Å
O ×4 at 0.0396 0.7058 0.9420; neighbours 1 P at 1.53 Å, 1 W at 2.05 Å, 1 Li at 2.16 Å
O ×4 at 0.7580 0.0657 0.5300; neighbours 1 W at 1.69 Å
O ×4 at 0.8174 0.7212 0.5570; neighbours 1 W at 1.70 Å, 1 Li at 1.97 Å
O ×4 at 0.9388 0.8374 0.7135; neighbours 1 P at 1.51 Å, 1 W at 2.02 Å
Volume 241.5 Å³ per formula unit, formation energy -2.338 eV/atom

LiWP4O12
Space group C2/c (No. 15), 72 atoms in the conventional cell
Cell: a = 7.097 Å, b = 13.773 Å, c = 9.213 Å, β = 97.24 °
Li ×4 at 0.5000 0.4623 0.7500; neighbours 4 O at 1.81–2.02 Å
P ×8 at 0.7508 0.0392 0.9688; neighbours 4 O at 1.46–1.60 Å
P ×8 at 0.9118 0.3511 0.4804; neighbours 4 O at 1.49–1.60 Å
W ×4 at 0.0000 0.1848 0.7500; neighbours 6 O at 2.09–2.16 Å
O ×8 at 0.2848 0.4413 0.6260; neighbours 1 P at 1.46 Å, 1 Li at 1.81 Å
O ×8 at 0.7203 0.1930 0.6399; neighbours 1 P at 1.49 Å, 1 W at 2.12 Å
O ×8 at 0.9007 0.0669 0.8748; neighbours 1 P at 1.50 Å, 1 Li at 2.02 Å, 1 W at 2.16 Å
O ×8 at 0.0284 0.2875 0.5871; neighbours 1 P at 1.49 Å, 1 W at 2.09 Å
O ×8 at 0.7959 0.4270 0.5661; neighbours 2 P at 1.60 Å
O ×8 at 0.5545 0.0859 0.9008; neighbours 2 P at 1.58 Å
Volume 223.3 Å³ per formula unit, formation energy -2.255 eV/atom

LiWPO4
Space group P1 (No. 1), 28 atoms in the conventional cell
Cell: a = 4.435 Å, b = 7.019 Å, c = 10.660 Å, α = 87.50 °, β = 89.56 °, γ = 85.34 °
Li ×1 at 0.9885 0.0029 0.0153; neighbours 4 O at 1.98–2.14 Å
Li ×1 at 0.4897 0.9490 0.6027; neighbours 5 O at 1.86–2.24 Å
Li ×1 at 0.9995 0.5061 0.9977; neighbours 4 O at 1.98–2.00 Å
Li ×1 at 0.5988 0.5615 0.4988; neighbours 4 O at 1.89–2.08 Å
P ×1 at 0.4939 0.7592 0.9211; neighbours 4 O at 1.49–1.61 Å
P ×1 at 0.0702 0.7624 0.4348; neighbours 4 O at 1.47–1.62 Å
P ×1 at 0.5030 0.2478 0.0669; neighbours 4 O at 1.49–1.61 Å
P ×1 at 0.9197 0.2312 0.5539; neighbours 4 O at 1.46–1.64 Å
W ×1 at 0.2050 0.5793 0.7263; neighbours 4 O at 2.05–2.19 Å, 1 W at 2.36 Å
W ×1 at 0.3701 0.6369 0.2200; neighbours 4 O at 2.06–2.21 Å, 1 W at 2.38 Å
W ×1 at 0.7940 0.4149 0.2652; neighbours 4 O at 2.05–2.20 Å, 1 W at 2.38 Å
W ×1 at 0.6287 0.3640 0.7728; neighbours 4 O at 2.06–2.17 Å, 1 W at 2.36 Å
O ×1 at 0.1674 0.2494 0.0593; neighbours 1 P at 1.49 Å, 2 Li at 1.98–2.03 Å
O ×1 at 0.9152 0.4380 0.6197; neighbours 1 P at 1.64 Å, 1 Li at 2.03 Å, 2 W at 2.06–2.13 Å
O ×1 at 0.3829 0.5487 0.9038; neighbours 1 P at 1.61 Å, 1 Li at 2.00 Å, 2 W at 2.05–2.17 Å
O ×1 at 0.2233 0.8657 0.3258; neighbours 1 P at 1.53 Å, 1 W at 2.06 Å
O ×1 at 0.6558 0.1523 0.1843; neighbours 1 P at 1.53 Å, 1 W at 2.20 Å
O ×1 at 0.0919 0.5538 0.3736; neighbours 1 P at 1.62 Å, 2 W at 2.09–2.13 Å
O ×1 at 0.6150 0.4573 0.0875; neighbours 1 P at 1.61 Å, 1 Li at 2.00 Å, 2 W at 2.06–2.16 Å
O ×1 at 0.7440 0.1351 0.6628; neighbours 1 P at 1.55 Å, 1 Li at 1.93 Å, 1 W at 2.06 Å
O ×1 at 0.8290 0.7600 0.9309; neighbours 1 P at 1.49 Å, 2 Li at 1.98–2.14 Å
O ×1 at 0.2170 0.1350 0.5290; neighbours 1 P at 1.46 Å, 1 Li at 1.86 Å
O ×1 at 0.3572 0.8444 0.7957; neighbours 1 P at 1.55 Å, 1 W at 2.19 Å, 1 Li at 2.24 Å
O ×1 at 0.7591 0.8262 0.4721; neighbours 1 P at 1.47 Å, 2 Li at 2.01–2.05 Å
O ×1 at 0.3506 0.8229 0.0473; neighbours 1 P at 1.55 Å, 1 Li at 1.98 Å, 1 W at 2.21 Å
O ×1 at 0.6402 0.1848 0.9390; neighbours 1 P at 1.56 Å, 1 Li at 2.07 Å, 1 W at 2.13 Å
O ×1 at 0.7238 0.2888 0.4390; neighbours 1 P at 1.53 Å, 1 W at 2.05 Å, 1 Li at 2.08 Å
O ×1 at 0.2664 0.7227 0.5547; neighbours 1 P at 1.55 Å, 2 Li at 1.89–2.03 Å, 1 W at 2.08 Å
Volume 82.6 Å³ per formula unit, formation energy -1.876 eV/atom

---

Mixtures of solids and their lowest-energy products at 0 K

WS2 + In2S3: no products of lower energy found
PBr3 + Sm -> P + SmBr3   -671 ± 10 kJ/mol

---

WS2 + Dy2S3: no products of lower energy found
CCl4 + 2 Sn ⟶ C + 2 SnCl2   -526 ± 13 kJ/mol
3 SiTe2 + 2 Ho2Te3 ⟶ 3 Si + 4 HoTe3   -103 ± 70 kJ/mol
NiCl2 + SbCl3: no products of lower energy found
Sm2S3 + Pr ⟶ PrS + 2 SmS   -233 ± 20 kJ/mol
LaBr3 + CdBr2: no products of lower energy found
3 Hg2I2 + 2 Ga ⟶ 6 Hg + 2 GaI3   -105 ± 30 kJ/mol
LiI + NaI: no products of lower energy found

---

3 WS2 + 4 Sc ⟶ 3 W + 2 Sc2S3   -14.08 ± 0.4 eV
PBr3 + Pr ⟶ P + PrBr3   -7.15 ± 0.1 eV
HfI4 + 4 Rb ⟶ Hf + 4 RbI   -8.68 ± 0.18 eV
Si3N4 + Zr3N4: no products of lower energy found

---

WS2 + 2 Cd -> W + 2 CdS
Formation energies (eV): WS2 -2.688; Cd 0.000; W 0.000; CdS -1.602.
ΔE = 1×(0.000) + 2×(-1.602) − 1×(-2.688) − 2×(0.000) ≈ -0.52 ± 0.17 eV

CaF2 + 4 Li -> Li2Ca + 2 LiF
Formation energies (eV): CaF2 -12.776; Li 0.000; Li2Ca -0.076; LiF -6.424.
ΔE = 1×(-0.076) + 2×(-6.424) − 1×(-12.776) − 4×(0.000) ≈ -0.15 ± 0.14 eV

---

Median bond lengths in relaxed crystals

bond: W–S, W–S
neighbours: 4, 6
average length, median (Å): 2.20, 2.43
average length, middle 80% (Å): 2.19–2.40, 2.41–2.45
crystals: 15, 454
example: Cs2WS4, MoW3S8

---

Isostructural MgZWS4, Z = Al, Ga and In, Imm2 (No. 44) (±0.03 eV per atom)

compound,a (Å),b (Å),c (Å),Z–S distance (Å),formation energy from the elements (eV per formula unit)
MgAlWS4,6.810,7.244,10.578,2.37,-7.54
MgGaWS4,6.815,7.302,10.691,2.41,-6.24
MgInWS4,6.893,7.508,10.960,2.56,-6.04